# Crystal structure (computed, ±0.03 eV/atom)

### NdBiO4
Space group I4_1/a (No. 88), 24 atoms in the conventional cell, origin choice 2
Cell: a = 5.411 Å, c = 11.405 Å
Nd ×4 at 0.0000 0.2500 0.1250; neighbours 8 O at 2.40–2.46 Å
Bi ×4 at 0.5000 0.7500 0.1250; neighbours 8 O at 2.01–2.81 Å
O ×16 at 0.3111 0.4987 0.2182; neighbours 2 Bi at 2.01–2.81 Å, 2 Nd at 2.40–2.46 Å
Volume 83.5 Å³ per formula unit, formation energy -2.172 eV/atom